Crystal structures (calculated, ±0.03 eV/atom)

GdCO4
Space group P-6 (No. 174), 108 atoms in the conventional cell
Cell: a = 12.149 Å, c = 9.504 Å
Gd ×6 at 0.7691 0.8818 0.2407; neighbours 10 O at 2.36–3.06 Å
Gd ×6 at 0.4368 0.2167 0.2566; neighbours 10 O at 2.37–3.09 Å
Gd ×6 at 0.4525 0.8971 0.2561; neighbours 10 O at 2.36–3.09 Å
C ×3 at 0.4913 0.3547 0.0000; neighbours 3 O at 1.28–1.29 Å
C ×3 at 0.8904 0.7948 0.0000; neighbours 3 O at 1.28 Å
C ×3 at 0.5297 0.8352 0.0000; neighbours 3 O at 1.27 Å
C ×3 at 0.5735 0.1281 0.5000; neighbours 3 O at 1.28 Å
C ×3 at 0.2258 0.7652 0.5000; neighbours 3 O at 1.28 Å
C ×3 at 0.8218 0.8002 0.5000; neighbours 3 O at 1.27 Å
O ×3 at 0.4867 0.2460 0.0000; neighbours 1 C at 1.29 Å, 2 Gd at 2.49 Å
O ×6 at 0.4917 0.4041 0.1185; neighbours 1 C at 1.28 Å, 2 Gd at 2.42–2.46 Å
O ×3 at 0.8316 0.8583 0.0000; neighbours 1 C at 1.29 Å, 2 Gd at 2.47 Å
O ×6 at 0.8447 0.0809 0.1174; neighbours 1 C at 1.28 Å, 3 Gd at 2.42–3.06 Å
O ×3 at 0.4267 0.8405 0.0000; neighbours 1 C at 1.28 Å, 2 Gd at 2.51 Å
O ×6 at 0.5797 0.8349 0.1178; neighbours 1 C at 1.27 Å, 2 Gd at 2.38–2.42 Å
O ×3 at 0.5000 0.3049 0.5000; neighbours 1 C at 1.28 Å, 2 Gd at 2.50 Å
O ×6 at 0.5129 0.0945 0.3831; neighbours 1 C at 1.28 Å, 3 Gd at 2.42–3.09 Å
O ×3 at 0.4797 0.8370 0.5000; neighbours 1 C at 1.29 Å, 2 Gd at 2.50 Å
O ×6 at 0.2565 0.8252 0.3826; neighbours 1 C at 1.28 Å, 3 Gd at 2.41–3.09 Å
O ×3 at 0.8182 0.9043 0.5000; neighbours 1 C at 1.29 Å, 2 Gd at 2.52 Å
O ×6 at 0.8222 0.7502 0.3823; neighbours 1 C at 1.27 Å, 2 Gd at 2.38–2.41 Å
O ×2 at 0.0000 0.0000 0.2539; neighbours 3 Gd at 2.43 Å
O ×2 at 0.6667 0.3333 0.2488; neighbours 3 Gd at 2.42 Å
O ×2 at 0.3333 0.6667 0.2478; neighbours 3 Gd at 2.43 Å
O ×6 at 0.3269 0.3256 0.3141; neighbours 3 Gd at 2.36–2.40 Å
O ×6 at 0.3396 0.9997 0.1869; neighbours 3 Gd at 2.36–2.39 Å
Volume 67.5 Å³ per formula unit, formation energy -2.313 eV/atom

---

GdC2O6
Space group Amm2 (No. 38), 36 atoms in the conventional cell
Cell: a = 4.810 Å, b = 15.055 Å, c = 7.754 Å
Gd ×4 at 0.5000 0.2982 0.5042; neighbours 9 O at 2.32–2.72 Å
C ×2 at 0.5000 0.0000 0.1023; neighbours 2 O at 1.25 Å, 1 C at 1.55 Å
C ×2 at 0.5000 0.5000 0.4028; neighbours 2 O at 1.25 Å, 1 C at 1.55 Å
C ×4 at 0.0000 0.2253 0.8106; neighbours 3 O at 1.28 Å
O ×4 at 0.5000 0.0745 0.1739; neighbours 1 C at 1.25 Å, 1 Gd at 2.32 Å
O ×4 at 0.5000 0.0745 0.8316; neighbours 1 C at 1.25 Å, 1 Gd at 2.34 Å
O ×8 at 0.2354 0.2472 0.7478; neighbours 1 C at 1.28 Å, 2 Gd at 2.40–2.46 Å
O ×4 at 0.0000 0.1814 0.9530; neighbours 1 C at 1.29 Å, 2 Gd at 2.46 Å
O ×4 at 0.5000 0.3826 0.9999; neighbours 1 Gd at 2.72 Å
Volume 140.4 Å³ per formula unit, formation energy -1.711 eV/atom

* * *

Crystal structure (±0.05 eV/atom)

### Gd2Re2Si2C
Space group C2/m (No. 12), 14 atoms in the conventional cell
Cell: a = 10.893 Å, b = 4.004 Å, c = 6.928 Å, β = 127.46 °
Gd ×4; neighbours 2 C at 2.64 Å, 5 Si at 3.03–3.13 Å, 6 Re at 3.26–3.36 Å, 6 Gd at 3.43–4.00 Å
Re ×4; neighbours 1 C at 1.95 Å, 3 Si at 2.45 Å, 2 Re at 2.80 Å, 6 Gd at 3.26–3.36 Å
Si ×4; neighbours 3 Re at 2.45 Å, 1 Si at 2.54 Å, 5 Gd at 3.03–3.13 Å
C ×2; neighbours 2 Re at 1.95 Å, 4 Gd at 2.64 Å
Volume 119.9 Å³ per formula unit, formation energy -0.626 eV/atom